## Crystal structures of Rb2S (computed, from a machine-learned potential, ±0.5 kcal/mol)

1) Pnma, 101.6 Å³ per formula unit, relative energy 0.7 kcal/mol
   Rb: 5 S at 3.36–3.78 Å
   Rb: 4 S at 3.21–3.29 Å
   S: 9 Rb at 3.21–3.78 Å

2) P6_3/mmc, 94.2 Å³ per formula unit, relative energy 3.5 kcal/mol
   Rb: 6 S at 3.64 Å
   Rb: 5 S at 3.16–3.63 Å
   S: 11 Rb at 3.16–3.64 Å

3) Fm-3m, 113.6 Å³ per formula unit, relative energy 0.0 kcal/mol
   Rb: 4 S at 3.33 Å
   S: 8 Rb at 3.33 Å